# Crystal structures (calculated, machine-learned potential, ±0.05 eV/atom)

YWN3
Space group R3c (No. 161), 30 atoms in the conventional cell
Cell: a = 5.532 Å, c = 13.691 Å
Y ×6 at 0.6667 0.3333 0.0671; neighbours 12 N at 2.35–3.25 Å
W ×6 at 0.3333 0.6667 0.1581; neighbours 6 N at 1.88–2.19 Å
N ×18 at 0.0047 0.5849 0.2644; neighbours 2 W at 1.88–2.19 Å, 4 Y at 2.35–3.25 Å
Volume 60.5 Å³ per formula unit, formation energy −0.993 eV/atom
Same arrangement of atoms: LaMoN3, LaWN3

---

MoS6
Space group P1 (No. 1), 7 atoms in the conventional cell
Cell: a = 5.487 Å, b = 5.668 Å, c = 13.642 Å, α = 92.84 °, β = 90.92 °, γ = 107.56 °
Mo ×1 at 0.1526 0.9756 0.9965; neighbours 6 S at 2.10–2.51 Å
S ×1 at 0.9240 0.0273 0.8579; neighbours 1 S at 2.05 Å, 1 Mo at 2.33 Å
S ×1 at 0.0869 0.1005 0.1582; neighbours 1 S at 2.03 Å, 1 Mo at 2.35 Å
S ×1 at 0.3140 0.1617 0.8539; neighbours 1 S at 2.05 Å, 1 Mo at 2.32 Å
S ×1 at 0.1738 0.6115 0.9955; neighbours 1 Mo at 2.10 Å
S ×1 at 0.7473 0.9212 0.0877; neighbours 2 S at 2.03–2.07 Å, 1 Mo at 2.51 Å
S ×1 at 0.6014 0.2021 0.0503; neighbours 1 S at 2.07 Å, 1 Mo at 2.49 Å
Volume 403.8 Å³ per formula unit, formation energy −0.063 eV/atom

---

K2Cu3As4O12
Space group C2/m (No. 12), 42 atoms in the conventional cell
Cell: a = 10.265 Å, b = 5.373 Å, c = 11.167 Å, β = 110.49 °
K ×4 at 0.1394 0.5000 0.9249; neighbours 9 O at 2.79–3.03 Å
Cu ×4 at 0.2643 0.5000 0.2585; neighbours 5 O at 1.94–2.27 Å
Cu ×2 at 0.0000 0.0000 0.5000; neighbours 4 O at 1.97 Å
As ×4 at 0.9206 0.0000 0.8076; neighbours 4 O at 1.65–1.75 Å
As ×4 at 0.6737 0.0000 0.5432; neighbours 3 O at 1.76–1.83 Å
O ×8 at 0.8572 0.7454 0.8543; neighbours 1 As at 1.67 Å, 1 Cu at 1.94 Å, 3 K at 2.79–3.03 Å
O ×8 at 0.3774 0.2541 0.3842; neighbours 1 As at 1.76 Å, 2 Cu at 1.97–1.98 Å
O ×4 at 0.8586 0.0000 0.6405; neighbours 2 As at 1.75–1.83 Å
O ×4 at 0.0923 0.0000 0.8567; neighbours 1 As at 1.65 Å, 1 Cu at 2.27 Å, 3 K at 2.79–2.97 Å
Volume 288.5 Å³ per formula unit, formation energy −1.471 eV/atom

---

Ag2MgP2S6
Space group C2/c (No. 15), 44 atoms in the conventional cell
Cell: a = 6.314 Å, b = 10.917 Å, c = 13.280 Å, β = 98.74 °
Mg ×4 at 0.5000 0.9184 0.2500; neighbours 6 S at 2.57–2.63 Å
Ag ×8 at 0.5424 0.5832 0.3697; neighbours 3 S at 2.47 Å
P ×8 at 0.5298 0.7501 0.8348; neighbours 3 S at 2.03 Å, 1 P at 2.23 Å
S ×8 at 0.4367 0.9163 0.8806; neighbours 1 P at 2.03 Å, 1 Ag at 2.47 Å, 1 Mg at 2.58 Å
S ×8 at 0.8502 0.8874 0.3819; neighbours 1 P at 2.04 Å, 1 Ag at 2.48 Å, 1 Mg at 2.63 Å
S ×8 at 0.6521 0.7786 0.1223; neighbours 1 P at 2.03 Å, 1 Ag at 2.47 Å, 1 Mg at 2.57 Å
Volume 226.2 Å³ per formula unit, formation energy −0.583 eV/atom